# Crystal structure (computed, from a machine-learned potential, ±0.03 eV per atom)

### MoPO5
Space group Cc (No. 9), 28 atoms in the conventional cell
Cell: a = 7.436 Å, b = 7.002 Å, c = 7.347 Å, β = 117.26 °
Mo ×4; neighbours 6 O at 1.67–2.37 Å
P ×4; neighbours 4 O at 1.53 Å
O ×4; neighbours 2 Mo at 1.67–2.37 Å
O ×4; neighbours 1 P at 1.53 Å, 1 Mo at 1.98 Å
O ×4; neighbours 1 P at 1.53 Å, 1 Mo at 1.98 Å
O ×4; neighbours 1 P at 1.53 Å, 1 Mo at 1.98 Å
O ×4; neighbours 1 P at 1.53 Å, 1 Mo at 1.98 Å
Volume 85.0 Å³ per formula unit, formation energy -15.58 eV per formula unit